Relaxed crystal structures (computed, machine-learned potential, ±0.03 eV/atom)

### CsPbBr3
Space group Pnma (No. 62), 20 atoms in the conventional cell
Cell: a = 9.602 Å, b = 4.538 Å, c = 16.571 Å
Cs ×4 at 0.4107 0.2500 0.1701
Pb ×4 at 0.3388 0.7500 0.4365
Br ×4 at 0.0312 0.2500 0.1171
Br ×4 at 0.6967 0.7500 0.2121
Br ×4 at 0.1631 0.2500 0.5002
Volume 180.5 Å³ per formula unit, formation energy -1.414 eV/atom

---

### CsPbBr3
Space group Pnma (No. 62), 20 atoms in the conventional cell
Cell: a = 8.369 Å, b = 11.629 Å, c = 7.889 Å
Cs ×4 at 0.9291 0.2500 0.5241
Pb ×4 at 0.5000 0.5000 0.5000
Br ×4 at 0.4939 0.7500 0.5716
Br ×8 at 0.6982 0.0369 0.8078
Volume 192.0 Å³ per formula unit, formation energy -1.401 eV/atom

---

Relaxed crystal structures (±3 kJ/mol per atom)

### CsPdBr3
Space group Pm-3m (No. 221), 5 atoms in the conventional cell
Cell: a = 5.199 Å
Cs ×1 at 0.0000 0.0000 0.0000
Pd ×1 at 0.5000 0.5000 0.5000
Br ×3 at 0.0000 0.5000 0.5000
Volume 140.5 Å³ per formula unit, formation energy -521 kJ/mol
Same arrangement of atoms: LiEuO3, BaNbO3, AcGaO3, CsSrO3

### CsRb2ScBr6
Space group Fm-3m (No. 225), 40 atoms in the conventional cell
Cell: a = 11.832 Å
Cs ×4 at 0.0000 0.5000 0.5000
Rb ×8 at 0.2500 0.2500 0.2500
Sc ×4 at 0.0000 0.5000 0.0000
Br ×24 at 0.7215 0.5000 0.5000
Volume 414.1 Å³ per formula unit, formation energy -1875 kJ/mol
Same arrangement of atoms: TbEu2SbO6, Sr2TbNbO6, Sr2BiNbO6